CuLa3MSe7 (P6_3), M = Si, Ge and Sn (calculated, ±0.7 kcal/mol per atom)

compound: CuLa3SiSe7, CuLa3GeSe7, CuLa3SnSe7
a (Å): 10.684, 10.695, 10.697
c (Å): 6.042, 6.090, 6.227
formation energy (kcal/mol): -469, -454, -455

---

Crystal structure (±0.03 eV/atom)

CuLa2Se4O12
Space group P2_1/c (No. 14), 38 atoms in the conventional cell
Cell: a = 10.484 Å, b = 7.110 Å, c = 8.407 Å, β = 110.82 °
La ×4; neighbours 10 O at 2.47–2.82 Å
Cu ×2; neighbours 4 O at 1.91–1.94 Å
Se ×4; neighbours 3 O at 1.68–1.72 Å
Se ×4; neighbours 3 O at 1.68–1.72 Å
O ×4; neighbours 1 Se at 1.72 Å, 3 La at 2.56–2.75 Å
O ×4; neighbours 1 Se at 1.68 Å, 2 La at 2.54–2.82 Å
O ×4; neighbours 1 Se at 1.69 Å, 2 La at 2.50–2.55 Å
O ×4; neighbours 1 Se at 1.68 Å, 2 La at 2.47–2.53 Å
O ×4; neighbours 1 Se at 1.69 Å, 1 Cu at 1.91 Å
O ×4; neighbours 1 Se at 1.72 Å, 1 Cu at 1.94 Å, 1 La at 2.70 Å
Volume 292.8 Å³ per formula unit, formation energy -1.838 eV/atom

---

Solid-state reactions, energies at 0 K

2 La2Se3 + 3 ZrI4 ⟶ 4 LaI3 + 3 ZrSe2
Formation energies (eV): La2Se3 -11.52; ZrI4 -5.16; LaI3 -6.98; ZrSe2 -4.56.
ΔE = 4×(-6.98) + 3×(-4.56) − 2×(-11.52) − 3×(-5.16) = -3.08 ± 0.8 eV

BeTe + CdBr2 ⟶ BeBr2 + CdTe
Formation energies (eV): BeTe -1.12; CdBr2 -3.16; BeBr2 -3.67; CdTe -1.06.
ΔE = 1×(-3.67) + 1×(-1.06) − 1×(-1.12) − 1×(-3.16) = -0.45 ± 0.15 eV

3 Na2S + 2 LaBr3 ⟶ 6 NaBr + La2S3
Formation energies (eV): Na2S -3.852; LaBr3 -9.172; NaBr -3.680; La2S3 -12.452.
ΔE = 6×(-3.680) + 1×(-12.452) − 3×(-3.852) − 2×(-9.172) ≈ -4.63 ± 0.4 eV

2 K3N + 3 SrS ⟶ 3 K2S + Sr3N2
Formation energies (eV): K3N 1.93; SrS -4.97; K2S -3.76; Sr3N2 -2.96.
ΔE = 3×(-3.76) + 1×(-2.96) − 2×(1.93) − 3×(-4.97) = -3.19 ± 0.5 eV

---

Lowest-energy products of mixtures of solids, 0 K

La2Se3 + Rh2Se3: no products of lower energy found
B2O3 + In: no products of lower energy found
4 AsF3 + 3 Th → 4 As + 3 ThF4   -685 ± 9 kcal/mol
As2S3 + 3 Ca → 2 As + 3 CaS   -320 ± 6 kcal/mol
NiS + Ca → Ni + CaS   -92 ± 2 kcal/mol
Na2S + Be: no products of lower energy found
3 IrS2 + 4 Ho → 3 Ir + 2 Ho2S3   -457 ± 10 kcal/mol
Lu2O3 + Rh: no products of lower energy found
SbF5 + TcF4: no products of lower energy found
Sb2O5 + V2O5: no products of lower energy found

---

La2Se3 + Rb2Se -> 2 RbLaSe2   -1.15 ± 0.2 eV
OsO2 + V2O5: no products of lower energy found
SmF3 + KF -> KSmF4   -0.33 ± 0.04 eV

---

La2Se3 + 2 Cs = Cs2Se + 2 LaSe
Formation energies (kJ/mol): La2Se3 -1111.04; Cs 0.00; Cs2Se -373.93; LaSe -426.77.
ΔE = 1×(-373.93) + 2×(-426.77) − 1×(-1111.04) − 2×(0.00) ≈ -116 ± 30 kJ/mol

PtI4 + BeI2: no products of lower energy found

InI3 + Ir: no products of lower energy found

IrTe2 + SrTe: no products of lower energy found

BeCl2 + SiCl4: no products of lower energy found

3 SiO2 + 4 Tm = 3 Si + 2 Tm2O3
Formation energies (kJ/mol): SiO2 -922; Tm 0; Si 0; Tm2O3 -1901.
ΔE = 3×(0) + 2×(-1901) − 3×(-922) − 4×(0) = -1036 ± 20 kJ/mol

ScI3 + Hg2I2: no products of lower energy found

Li2Te + Os: no products of lower energy found

SiO2 + Tc2O7: no products of lower energy found

NaF + Mn: no products of lower energy found

---

Bond lengths by coordination number

- La(III)–Se: neighbours 6, average length, median 3.00 Å, average length, middle 80% 2.95–3.02 Å, crystals 5, example MgLa2Se4
- Ce(III)–Se: neighbours 6, average length, median 2.97 Å, average length, middle 80% 2.92–2.99 Å, crystals 5, example NaCeSe2
- Pr(III)–Se: neighbours 6, average length, median 2.95 Å, average length, middle 80% 2.90–2.98 Å, crystals 7, example MgPr2Se4
- Nd(III)–Se: neighbours 6, average length, median 2.93 Å, average length, middle 80% 2.89–2.95 Å, crystals 8, example Ag2Nd4Se7
- Sm(III)–Se: neighbours 6, average length, median 2.91 Å, average length, middle 80% 2.88–2.94 Å, crystals 14, example RbAg3Sm2Se5
- Eu(III)–Se: neighbours 6, average length, median 2.88 Å, average length, middle 80% 2.86–2.90 Å, crystals 5, example Eu2Se3
- Gd(III)–Se: neighbours 6, average length, median 2.88 Å, average length, middle 80% 2.87–2.90 Å, crystals 10, example CsAg3Gd2Se5
- Tb(III)–Se: neighbours 6, average length, median 2.86 Å, average length, middle 80% 2.84–2.89 Å, crystals 12, example SrTb2Se4
- Dy(III)–Se: neighbours 6, average length, median 2.84 Å, average length, middle 80% 2.82–2.90 Å, crystals 16, example MgDy2Se4
- Ho(III)–Se: neighbours 6, average length, median 2.83 Å, average length, middle 80% 2.81–2.85 Å, crystals 19, example AgHoSe2
- Er(III)–Se: neighbours 6, average length, median 2.83 Å, average length, middle 80% 2.81–2.86 Å, crystals 17, example MgEr2Se4
- Tm(III)–Se: neighbours 6, average length, median 2.81 Å, average length, middle 80% 2.79–2.82 Å, crystals 10, example MgTm2Se4
- Yb(III)–Se: neighbours 6, average length, median 2.81 Å, average length, middle 80% 2.77–2.83 Å, crystals 10, example KYbSe2
- Lu(III)–Se: neighbours 6, average length, median 2.79 Å, average length, middle 80% 2.77–2.80 Å, crystals 12, example SrLu2Se4

---

Lowest-energy products of mixtures of solids, 0 K

5 La2Se3 + 8 PuSe2 = La10Se19 + 4 Pu2Se3
Formation energies (kcal/mol): La2Se3 -265.5; PuSe2 -116.7; La10Se19 -1380.9; Pu2Se3 -227.4.
ΔE = 1×(-1380.9) + 4×(-227.4) − 5×(-265.5) − 8×(-116.7) ≈ -29 ± 30 kcal/mol

3 PdS2 + 4 Ho = 3 Pd + 2 Ho2S3
Formation energies (kcal/mol): PdS2 -22.53; Ho 0.00; Pd 0.00; Ho2S3 -276.01.
ΔE = 3×(0.00) + 2×(-276.01) − 3×(-22.53) − 4×(0.00) ≈ -484 ± 10 kcal/mol

SnBr4 + AsBr3: no products of lower energy found

Gd2Te3 + Pb: no products of lower energy found

3 HgBr2 + 2 Ho = 3 Hg + 2 HoBr3
Formation energies (kcal/mol): HgBr2 -39; Ho 0; Hg 0; HoBr3 -188.
ΔE = 3×(0) + 2×(-188) − 3×(-39) − 2×(0) = -259 ± 5 kcal/mol

Tm2Se3 + MoSe2: no products of lower energy found

Lu2Te3 + Bi2Te3: no products of lower energy found

AcBr3 + Cu: no products of lower energy found

Si3N4 + Cr: no products of lower energy found

CuCl2 + CrCl3: no products of lower energy found

---

La2Si2O7 polymorphs (±7 meV/atom)

1) P4_1, 142.9 Å³ per formula unit, energy above the lowest 0 meV/atom
   La: 8 to 11 O at 2.38–3.35 Å
   Si: 4 O at 1.59–1.67 Å
   O: 1 to 2 Si at 1.59–1.67 Å, 1 to 3 La at 2.38–3.35 Å
2) P2_1/c, 217.0 Å³ per formula unit, energy above the lowest 834 meV/atom
   La: 6 to 7 O at 2.31–2.84 Å, 0 to 1 Si at 3.02 Å
   Si: 3 to 4 O at 1.57–1.75 Å, 0 to 1 La at 3.02 Å
   O: 0 to 2 Si at 1.57–1.75 Å, 1 to 2 La at 2.31–2.84 Å, 0 to 1 O at 1.47 Å
3) P2_1/c, 155.3 Å³ per formula unit, energy above the lowest 10 meV/atom
   La: 8 to 9 O at 2.30–3.26 Å
   Si: 4 O at 1.61–1.64 Å
   O: 1 to 2 Si at 1.61–1.64 Å, 0 to 3 La at 2.30–3.26 Å
4) P2_1/c, 143.3 Å³ per formula unit, energy above the lowest 14 meV/atom
   La: 9 to 11 O at 2.33–3.41 Å
   Si: 4 O at 1.57–1.66 Å
   O: 1 to 2 Si at 1.57–1.66 Å, 1 to 4 La at 2.33–3.41 Å
5) P-1, 142.4 Å³ per formula unit, energy above the lowest 0 meV/atom
   La: 8 to 10 O at 2.39–3.41 Å
   Si: 4 O at 1.59–1.67 Å
   O: 1 to 2 Si at 1.59–1.67 Å, 1 to 3 La at 2.39–3.41 Å

---

La2SiO5 polymorphs

A) P2_1/c, 115.5 Å³ per formula unit, energy above the lowest 0 meV/atom
   La: 7 to 9 O at 2.38–3.09 Å
   Si: 4 O at 1.60–1.64 Å
   O: 3 to 4 La at 2.38–3.09 Å, 0 to 1 Si at 1.60–1.64 Å

B) C2/c, 121.5 Å³ per formula unit, energy above the lowest 29 meV/atom
   La: 7 to 8 O at 2.37–3.20 Å
   Si: 4 O at 1.61–1.64 Å
   O: 0 to 1 Si at 1.61–1.64 Å, 2 to 4 La at 2.37–3.20 Å

C) C2/c, 128.8 Å³ per formula unit, energy above the lowest 90 meV/atom
   La: 6 to 7 O at 2.34–3.40 Å
   Si: 4 O at 1.62–1.65 Å
   O: 0 to 1 Si at 1.62–1.65 Å, 2 to 4 La at 2.34–3.40 Å